# Relaxed crystal structure (calculated, machine-learned potential, ±0.05 eV/atom)

### Mn3CoAs2
Space group P-4m2 (No. 115), 6 atoms in the conventional cell
Cell: a = 3.740 Å, c = 6.206 Å
Mn ×1; neighbours 4 As at 2.46 Å, 4 Co at 2.64 Å, 8 Mn at 2.79–3.74 Å
Mn ×2; neighbours 5 As at 2.54–2.69 Å, 10 Mn at 2.79–3.74 Å, 2 Co at 2.79 Å
Co ×1; neighbours 4 As at 2.46 Å, 8 Mn at 2.64–2.79 Å
As ×2; neighbours 7 Mn at 2.46–2.69 Å, 2 Co at 2.46 Å
Volume 86.8 Å³ per formula unit, formation energy -0.313 eV/atom